Crystal structures (calculated, ±4 kJ/mol per atom)

Pr2W3O12
Space group C2/c (No. 15), 68 atoms in the conventional cell
Cell: a = 7.767 Å, b = 11.591 Å, c = 11.532 Å, β = 109.59 °
Pr ×8 at 0.8341 0.3766 0.4052
W ×8 at 0.6439 0.3948 0.0483
W ×4 at 0.0000 0.6327 0.2500
O ×8 at 0.1252 0.7101 0.3890
O ×8 at 0.6647 0.0445 0.2208
O ×8 at 0.8612 0.4512 0.0396
O ×8 at 0.5589 0.4632 0.4235
O ×8 at 0.7219 0.3222 0.1928
O ×8 at 0.4466 0.7130 0.0606
Volume 244.5 Å³ per formula unit, formation energy -4562 kJ/mol

Ba2MgErNbO6
Space group Immm (No. 71), 22 atoms in the conventional cell
Cell: a = 5.890 Å, b = 6.154 Å, c = 9.152 Å
Ba ×4 at 0.0000 0.5000 0.8100
Er ×2 at 0.5000 0.5000 0.5000
Mg ×2 at 0.0000 0.5000 0.5000
Nb ×2 at 0.0000 0.0000 0.5000
O ×8 at 0.7291 0.7628 0.0000
O ×4 at 0.5000 0.5000 0.7607
Volume 165.9 Å³ per formula unit, formation energy -2938 kJ/mol

Ba3Bi2TeO9
Space group P-3c1 (No. 165), 30 atoms in the conventional cell
Cell: a = 6.181 Å, c = 14.660 Å
Ba ×4 at 0.3333 0.6667 0.5808
Ba ×2 at 0.0000 0.0000 0.7500
Bi ×4 at 0.3333 0.6667 0.3325
Te ×2 at 0.0000 0.0000 0.5000
O ×12 at 0.9251 0.7149 0.0756
O ×6 at 0.0000 0.5525 0.7500
Volume 242.5 Å³ per formula unit, formation energy -3083 kJ/mol

Nd4Au2O9
Space group Pbcn (No. 60), 60 atoms in the conventional cell
Cell: a = 11.872 Å, b = 6.084 Å, c = 11.852 Å
Nd ×8 at 0.5105 0.2426 0.4100
Nd ×8 at 0.8411 0.3001 0.2367
Au ×8 at 0.7709 0.0806 0.4897
O ×8 at 0.8844 0.4394 0.0539
O ×8 at 0.6633 0.4396 0.1477
O ×8 at 0.6973 0.1250 0.3421
O ×8 at 0.9223 0.1129 0.4130
O ×4 at 0.0000 0.5218 0.2500
Volume 214.0 Å³ per formula unit, formation energy -3834 kJ/mol

Ba2BeUO6
Space group P1 (No. 1), 10 atoms in the conventional cell
Cell: a = 5.736 Å, b = 5.751 Å, c = 6.112 Å, α = 91.00 °, β = 117.00 °, γ = 119.60 °
Ba ×1 at 0.5207 0.2581 0.7844
Ba ×1 at 0.4786 0.7481 0.2233
U ×1 at 0.9897 0.4951 0.4848
Be ×1 at 0.1175 0.0747 0.1858
O ×1 at 0.9623 0.2124 0.6674
O ×1 at 0.0124 0.7962 0.2652
O ×1 at 0.4701 0.2578 0.2520
O ×1 at 0.4546 0.6975 0.6798
O ×1 at 0.0292 0.7237 0.7626
O ×1 at 0.9648 0.2365 0.1947
Volume 148.4 Å³ per formula unit, formation energy -3110 kJ/mol

La2Tb2O7
Space group Fd-3m (No. 227), 88 atoms in the conventional cell, origin choice 2
Cell: a = 10.931 Å
La ×16 at 0.0000 0.7500 0.2500
Tb ×16 at 0.2500 0.7500 0.5000
O ×48 at 0.1627 0.8750 0.3750
O ×8 at 0.8750 0.8750 0.3750
Volume 163.2 Å³ per formula unit, formation energy -3786 kJ/mol

SrZnCuP2O8
Space group P-1 (No. 2), 26 atoms in the conventional cell
Cell: a = 5.529 Å, b = 6.652 Å, c = 9.087 Å, α = 109.30 °, β = 101.95 °, γ = 99.40 °
Sr ×2 at 0.2555 0.7989 0.0587
Zn ×2 at 0.9963 0.4048 0.6424
Cu ×2 at 0.6377 0.8501 0.5470
P ×2 at 0.3958 0.4236 0.2389
P ×2 at 0.8410 0.0241 0.2982
O ×2 at 0.8197 0.5611 0.8894
O ×2 at 0.6566 0.4799 0.2075
O ×2 at 0.6505 0.8030 0.7504
O ×2 at 0.9448 0.1008 0.6779
O ×2 at 0.0351 0.7300 0.5937
O ×2 at 0.2574 0.0128 0.8784
O ×2 at 0.3770 0.5921 0.4011
O ×2 at 0.6211 0.9331 0.3575
Volume 149.4 Å³ per formula unit, formation energy -3117 kJ/mol

LiSn2P5O16
Space group Pc (No. 7), 48 atoms in the conventional cell
Cell: a = 5.047 Å, b = 7.087 Å, c = 18.694 Å, β = 91.78 °
Li ×2 at 0.2178 0.1185 0.0325
Sn ×2 at 0.2563 0.3422 0.5919
Sn ×2 at 0.7401 0.3184 0.9097
P ×2 at 0.7372 0.9701 0.1304
P ×2 at 0.7304 0.6554 0.5851
P ×2 at 0.0014 0.7783 0.2534
P ×2 at 0.2435 0.3835 0.4169
P ×2 at 0.2794 0.9978 0.3683
O ×2 at 0.7754 0.8821 0.2074
O ×2 at 0.5586 0.7298 0.5230
O ×2 at 0.1995 0.6895 0.2067
O ×2 at 0.1296 0.9522 0.2939
O ×2 at 0.2808 0.2185 0.3598
O ×2 at 0.7142 0.1874 0.1480
O ×2 at 0.8671 0.3499 0.8039
O ×2 at 0.0204 0.3580 0.0676
O ×2 at 0.3777 0.6853 0.9859
O ×2 at 0.9661 0.9319 0.0843
O ×2 at 0.4693 0.9107 0.1020
O ×2 at 0.9497 0.5833 0.9232
O ×2 at 0.6189 0.5233 0.1178
O ×2 at 0.1253 0.9308 0.4298
O ×2 at 0.5598 0.9297 0.3647
O ×2 at 0.3874 0.5502 0.3846
Volume 334.2 Å³ per formula unit, formation energy -5159 kJ/mol